Median bond lengths in relaxed crystals (calculated)

| bond | neighbours | average length, median (Å) | average length, middle 80% (Å) | crystals | example |
| --- | --- | --- | --- | --- | --- |
| Li(I)–I | 4 | 2.75 | 2.71–2.82 | 9 | CsLi3I4 |
| Li(I)–I | 6 | 2.95 | 2.89–3.09 | 11 | LiI |